## Lowest-energy products of mixtures of solids, 0 K (calculated)

PaCl5 + LuCl3: no products of lower energy found
ThI4 + SnI4: no products of lower energy found
Fe2O3 + Pr2O3 ⟶ 2 PrFeO3   -22 ± 4 kcal/mol

PmCl3 + Rh: no products of lower energy found
CrBr3 + La → Cr + LaBr3   -5.15 ± 0.1 eV
AlBr3 + HoBr3: no products of lower energy found

3 CsCl + 3 HoCl3 = Cs2HoCl5 + CsHo2Cl7   -67 ± 3 kcal/mol
ZrSe2 + Mg = MgSe + ZrSe   -39 ± 4 kcal/mol

NaF + Nd: no products of lower energy found
SnO2 + H2O: no products of lower energy found
5 Ho2Te3 + 3 Tl2Te3 -> 4 HoTe3 + 6 HoTlTe2   -208 ± 120 kJ/mol

NbCl5 + SiCl4: no products of lower energy found

Tl2Te + Tb2Te3 -> 2 TbTlTe2
Formation energies (eV): Tl2Te -0.7573; Tb2Te3 -8.1573; TbTlTe2 -4.7146.
ΔE = 2×(-4.7146) − 1×(-0.7573) − 1×(-8.1573) ≈ -0.51 ± 0.2 eV

SmI3 + SnI2: no products of lower energy found

NiS + Mn -> Ni + MnS
Formation energies (eV): NiS -0.952; Mn 0.000; Ni 0.000; MnS -2.266.
ΔE = 1×(0.000) + 1×(-2.266) − 1×(-0.952) − 1×(0.000) ≈ -1.31 ± 0.1 eV

PbO2 + Au: no products of lower energy found

TaCl5 + CdCl2: no products of lower energy found